Lowest-energy products of mixtures of solids, 0 K (calculated, machine-learned potential)

As2Se3 + 2 Cr → 2 As + Cr2Se3
Formation energies (kcal/mol): As2Se3 −16; Cr 0; As 0; Cr2Se3 −83.
ΔE = 2×(0) + 1×(−83) − 1×(−16) − 2×(0) = −67 ± 6 kcal/mol

4 TiSe2 + Ru → RuSe2 + 2 Ti2Se3
Formation energies (kcal/mol): TiSe2 −85.0; Ru 0.0; RuSe2 −38.8; Ti2Se3 −153.8.
ΔE = 1×(−38.8) + 2×(−153.8) − 4×(−85.0) − 1×(0.0) ≈ −6 ± 11 kcal/mol

HoF3 + ScF3: no products of lower energy found

3 CuSe + Pm2Se3 → Cu3Se2 + 2 PmSe2
Formation energies (kcal/mol): CuSe −9.99; Pm2Se3 −257.67; Cu3Se2 −28.40; PmSe2 −133.39.
ΔE = 1×(−28.40) + 2×(−133.39) − 3×(−9.99) − 1×(−257.67) ≈ −8 ± 8 kcal/mol

---

3 CuBr2 + 2 Tl = 3 CuBr + Tl2Br3   -286 ± 20 kJ/mol
Lu2S3 + 2 Nd = Lu + LuS + 2 NdS   -192 ± 20 kJ/mol

---

UF6 + SrF2: no products of lower energy found
Mg3N2 + Mn: no products of lower energy found
OsS2 + Yb2S3: no products of lower energy found
MoO3 + GeO2: no products of lower energy found
SnF2 + Mn ⟶ Sn + MnF2   -1.90 ± 0.08 eV
Mn3N2 + EuN: no products of lower energy found

---

4 AsCl5 + 5 Th = 4 As + 5 ThCl4   -4639 ± 60 kJ/mol
Cs2Te + Gd: no products of lower energy found
CeCl3 + Ac = Ce + AcCl3   -50 ± 10 kJ/mol